Crystal structures (calculated, ±0.03 eV/atom)

ZnWAsO5
Space group P2_1 (No. 4), 32 atoms in the conventional cell
Cell: a = 5.647 Å, b = 7.886 Å, c = 9.441 Å, β = 91.65 °
Zn ×2 at 0.8749 0.9223 0.9618
Zn ×2 at 0.6041 0.1116 0.4495
As ×2 at 0.3186 0.0717 0.1497
As ×2 at 0.0776 0.8557 0.6877
W ×2 at 0.1057 0.2694 0.7219
W ×2 at 0.4412 0.7282 0.2403
O ×2 at 0.3152 0.3421 0.8802
O ×2 at 0.1912 0.6784 0.3764
O ×2 at 0.0772 0.2163 0.1695
O ×2 at 0.3576 0.7789 0.7011
O ×2 at 0.3920 0.9811 0.3163
O ×2 at 0.0904 0.0238 0.8193
O ×2 at 0.1430 0.8624 0.1305
O ×2 at 0.3539 0.1502 0.6038
O ×2 at 0.6056 0.0544 0.8704
O ×2 at 0.8730 0.9532 0.3771
Volume 105.1 Å³ per formula unit, formation energy -1.700 eV/atom

ZnWAs2O7
Space group P2_1/c (No. 14), 44 atoms in the conventional cell
Cell: a = 7.616 Å, b = 8.619 Å, c = 11.817 Å, β = 128.55 °
Zn ×4 at 0.6987 0.1131 0.5951
As ×4 at 0.4284 0.1720 0.2575
As ×4 at 0.9234 0.3669 0.8754
W ×4 at 0.1311 0.0087 0.9196
O ×4 at 0.3483 0.3833 0.4574
O ×4 at 0.7784 0.3125 0.5417
O ×4 at 0.4814 0.0467 0.3895
O ×4 at 0.6345 0.0877 0.2463
O ×4 at 0.0198 0.0319 0.2917
O ×4 at 0.1781 0.4294 0.5970
O ×4 at 0.8938 0.3214 0.3069
Volume 151.7 Å³ per formula unit, formation energy -1.726 eV/atom

Zn2YAsO2
Space group R-3m (No. 166), 18 atoms in the conventional cell
Cell: a = 3.709 Å, c = 24.653 Å
Y ×3 at 0.3333 0.6667 0.6667
Zn ×6 at 0.6667 0.3333 0.5493
As ×3 at 0.0000 0.0000 0.5000
O ×6 at 0.0000 0.0000 0.7057
Volume 97.9 Å³ per formula unit, formation energy -1.933 eV/atom

ZnYAsO
Space group P4/nmm (No. 129), 8 atoms in the conventional cell, origin choice 2
Cell: a = 3.929 Å, c = 8.803 Å
Y ×2 at 0.7500 0.7500 0.8780
Zn ×2 at 0.7500 0.2500 0.5000
As ×2 at 0.7500 0.7500 0.3169
O ×2 at 0.7500 0.2500 0.0000
Volume 67.9 Å³ per formula unit, formation energy -2.083 eV/atom

Zn2AsO6
Space group P2_1/c (No. 14), 72 atoms in the conventional cell
Cell: a = 13.429 Å, b = 8.010 Å, c = 10.184 Å, β = 106.00 °
Zn ×4 at 0.5944 0.4524 0.1208
Zn ×4 at 0.7149 0.1665 0.0368
Zn ×4 at 0.6339 0.7057 0.3797
Zn ×4 at 0.9479 0.1511 0.1142
As ×4 at 0.8433 0.4276 0.2788
As ×4 at 0.6011 0.0705 0.2790
O ×4 at 0.7341 0.5348 0.2330
O ×4 at 0.8590 0.3485 0.4363
O ×4 at 0.8420 0.2630 0.1734
O ×4 at 0.9469 0.5376 0.2679
O ×4 at 0.5299 0.5492 0.2658
O ×4 at 0.6366 0.1460 0.4403
O ×4 at 0.6330 0.2068 0.1729
O ×4 at 0.6584 0.8890 0.2690
O ×4 at 0.8830 0.9761 0.4323
O ×4 at 0.5584 0.8551 0.4813
O ×4 at 0.7321 0.9308 0.0129
O ×4 at 0.9023 0.6705 0.9498
Volume 131.6 Å³ per formula unit, formation energy -1.216 eV/atom

Zn9As6O28
Space group P-1 (No. 2), 43 atoms in the conventional cell
Cell: a = 6.513 Å, b = 9.231 Å, c = 9.906 Å, α = 71.63 °, β = 78.08 °, γ = 76.35 °
Zn ×1 at 0.0000 0.0000 0.5000
Zn ×2 at 0.5516 0.8573 0.7295
Zn ×2 at 0.9801 0.2823 0.6485
Zn ×2 at 0.2066 0.3984 0.9721
Zn ×2 at 0.5203 0.5060 0.6928
As ×2 at 0.7459 0.2731 0.9629
As ×2 at 0.9734 0.6235 0.6887
As ×2 at 0.5136 0.2079 0.5682
O ×2 at 0.0044 0.7734 0.5381
O ×2 at 0.5194 0.3925 0.9019
O ×2 at 0.6769 0.1478 0.1191
O ×2 at 0.5042 0.2635 0.3888
O ×2 at 0.6170 0.3419 0.5972
O ×2 at 0.8745 0.1781 0.8443
O ×2 at 0.8945 0.3919 0.9809
O ×2 at 0.6819 0.0317 0.5996
O ×2 at 0.8012 0.7055 0.8090
O ×2 at 0.1993 0.5243 0.7508
O ×2 at 0.2812 0.1800 0.6677
O ×2 at 0.8610 0.5031 0.6426
O ×2 at 0.9969 0.0632 0.2380
O ×2 at 0.3353 0.1528 0.9234
Volume 543.6 Å³ per formula unit, formation energy -1.290 eV/atom

Zn3As2O6
Space group P2_1/c (No. 14), 44 atoms in the conventional cell
Cell: a = 8.233 Å, b = 5.171 Å, c = 15.822 Å, β = 97.36 °
Zn ×4 at 0.1301 0.8547 0.2597
Zn ×4 at 0.6098 0.3726 0.0666
Zn ×4 at 0.4894 0.9510 0.1887
As ×4 at 0.2582 0.4594 0.1307
As ×4 at 0.8329 0.8665 0.1068
O ×4 at 0.3839 0.5055 0.0504
O ×4 at 0.7755 0.5604 0.1438
O ×4 at 0.9243 0.9978 0.2048
O ×4 at 0.6385 0.0155 0.1040
O ×4 at 0.5860 0.8099 0.2982
O ×4 at 0.2782 0.7730 0.1756
Volume 167.0 Å³ per formula unit, formation energy -1.672 eV/atom

ZnAsO5
Space group P-1 (No. 2), 56 atoms in the conventional cell
Cell: a = 6.351 Å, b = 7.844 Å, c = 15.358 Å, α = 90.05 °, β = 90.14 °, γ = 97.07 °
Zn ×2 at 0.6144 0.9177 0.9201
Zn ×2 at 0.6269 0.8435 0.5251
Zn ×2 at 0.8846 0.5819 0.4200
Zn ×2 at 0.8734 0.6565 0.0252
As ×2 at 0.1250 0.9631 0.8937
As ×2 at 0.1105 0.8191 0.5773
As ×2 at 0.3736 0.5363 0.3936
As ×2 at 0.3904 0.6813 0.0774
O ×2 at 0.3053 0.9265 0.9678
O ×2 at 0.9022 0.8298 0.9114
O ×2 at 0.4288 0.8348 0.8014
O ×2 at 0.5966 0.6696 0.4113
O ×2 at 0.3424 0.9292 0.5482
O ×2 at 0.5907 0.6644 0.6212
O ×2 at 0.8039 0.9978 0.6353
O ×2 at 0.9306 0.8068 0.4971
O ×2 at 0.0687 0.6639 0.3011
O ×2 at 0.5693 0.6930 0.9972
O ×2 at 0.6977 0.5030 0.1355
O ×2 at 0.9109 0.8363 0.1212
O ×2 at 0.2373 0.8797 0.7923
O ×2 at 0.0014 0.9745 0.6527
O ×2 at 0.1158 0.6480 0.6384
O ×2 at 0.1943 0.5733 0.4677
O ×2 at 0.2601 0.6189 0.2920
O ×2 at 0.3860 0.8527 0.1385
O ×2 at 0.1582 0.5710 0.0482
O ×2 at 0.5005 0.5264 0.1529
Volume 94.9 Å³ per formula unit, formation energy -1.060 eV/atom

---

Zn4As2O9
Space group P2_1/c (No. 14), 60 atoms in the conventional cell
Cell: a = 9.785 Å, b = 8.167 Å, c = 10.390 Å, β = 121.13 °
Zn ×4 at 0.6538 0.6819 0.4775; neighbours 5 O at 1.94–2.14 Å
Zn ×4 at 0.6015 0.9815 0.6555; neighbours 4 O at 1.93–2.06 Å
Zn ×4 at 0.0152 0.3067 0.0050; neighbours 6 O at 2.02–2.31 Å
Zn ×4 at 0.7058 0.2429 0.0422; neighbours 5 O at 2.00–2.18 Å
As ×4 at 0.9993 0.0170 0.7850; neighbours 4 O at 1.67 Å
As ×4 at 0.6584 0.0054 0.2653; neighbours 4 O at 1.68–1.71 Å
O ×4 at 0.7412 0.3358 0.8836; neighbours 1 As at 1.68 Å, 2 Zn at 2.00–2.31 Å
O ×4 at 0.4568 0.4839 0.6934; neighbours 1 As at 1.71 Å, 2 Zn at 1.93–2.04 Å
O ×4 at 0.5048 0.6739 0.9919; neighbours 4 Zn at 1.93–2.06 Å
O ×4 at 0.0230 0.4993 0.1370; neighbours 1 As at 1.67 Å, 2 Zn at 2.06 Å
O ×4 at 0.6762 0.4761 0.6135; neighbours 1 As at 1.68 Å, 2 Zn at 2.01–2.13 Å
O ×4 at 0.0545 0.6563 0.3857; neighbours 1 As at 1.68 Å, 2 Zn at 2.02–2.18 Å
O ×4 at 0.8079 0.4276 0.2149; neighbours 1 As at 1.68 Å, 2 Zn at 1.93–2.15 Å
O ×4 at 0.7228 0.8219 0.3465; neighbours 1 As at 1.68 Å, 2 Zn at 2.14–2.21 Å
O ×4 at 0.1051 0.1705 0.9038; neighbours 1 As at 1.69 Å, 2 Zn at 2.02 Å
Volume 177.7 Å³ per formula unit, formation energy -1.729 eV/atom

Zn2As2O7
Space group C2/m (No. 12), 22 atoms in the conventional cell
Cell: a = 6.625 Å, b = 8.436 Å, c = 4.764 Å, β = 104.17 °
Zn ×4 at 0.5000 0.8075 0.0000; neighbours 6 O at 2.02–2.26 Å
As ×4 at 0.7690 0.0000 0.5958; neighbours 4 O at 1.67–1.70 Å
O ×4 at 0.4037 0.0000 0.7253; neighbours 1 As at 1.67 Å, 2 Zn at 2.08 Å
O ×8 at 0.7675 0.8350 0.7873; neighbours 1 As at 1.67 Å, 2 Zn at 2.02–2.26 Å
O ×2 at 0.5000 0.5000 0.5000; neighbours 2 As at 1.70 Å
Volume 129.1 Å³ per formula unit, formation energy -1.651 eV/atom

ZnAs2O4
Space group P2_1/c (No. 14), 28 atoms in the conventional cell
Cell: a = 4.523 Å, b = 5.006 Å, c = 17.554 Å, β = 90.69 °
Zn ×4 at 0.2541 0.9877 0.7515; neighbours 4 O at 1.96–1.98 Å
As ×4 at 0.4876 0.2755 0.9087; neighbours 3 O at 1.76–1.80 Å
As ×4 at 0.9900 0.7148 0.9064; neighbours 3 O at 1.75–1.80 Å
O ×4 at 0.5063 0.2369 0.8094; neighbours 1 As at 1.76 Å, 2 Zn at 1.97 Å
O ×4 at 0.0037 0.7354 0.8069; neighbours 1 As at 1.75 Å, 2 Zn at 1.96–1.98 Å
O ×4 at 0.1067 0.3717 0.9165; neighbours 2 As at 1.80 Å
O ×4 at 0.6081 0.8812 0.4117; neighbours 2 As at 1.80 Å
Volume 99.4 Å³ per formula unit, formation energy -1.546 eV/atom

Zn3As2O6
Space group Pbam (No. 55), 44 atoms in the conventional cell
Cell: a = 6.086 Å, b = 14.381 Å, c = 7.789 Å
Zn ×4 at 0.0000 0.0000 0.6857; neighbours 4 O at 1.93–1.98 Å
Zn ×8 at 0.4339 0.7208 0.2158; neighbours 4 O at 1.95–1.98 Å
As ×4 at 0.0859 0.6249 0.5000; neighbours 3 O at 1.76 Å
As ×4 at 0.7781 0.5996 0.0000; neighbours 3 O at 1.76 Å
O ×8 at 0.4092 0.3960 0.8264; neighbours 1 As at 1.77 Å, 2 Zn at 1.93–1.96 Å
O ×8 at 0.3494 0.1987 0.6742; neighbours 1 As at 1.77 Å, 2 Zn at 1.95 Å
O ×4 at 0.8352 0.7198 0.0000; neighbours 1 As at 1.76 Å, 2 Zn at 1.98 Å
O ×4 at 0.6685 0.4393 0.5000; neighbours 1 As at 1.76 Å, 2 Zn at 1.98 Å
Volume 170.4 Å³ per formula unit, formation energy -1.675 eV/atom